Relaxed crystal structures (calculated, ±0.03 eV per atom)

Fe4P3O12
Space group Cc (No. 9), 76 atoms in the conventional cell
Cell: a = 11.988 Å, b = 12.598 Å, c = 6.448 Å, β = 114.93 °
Fe ×4 at 0.2898 0.3546 0.3818; neighbours 6 O at 1.97–2.39 Å
Fe ×4 at 0.0021 0.2463 0.7534; neighbours 6 O at 2.04–2.29 Å
Fe ×4 at 0.0052 0.5032 0.2620; neighbours 4 O at 1.93–2.09 Å
Fe ×4 at 0.7141 0.3464 0.1181; neighbours 6 O at 1.90–2.05 Å
P ×4 at 0.7380 0.6084 0.1295; neighbours 4 O at 1.51–1.55 Å
P ×4 at 0.9993 0.7103 0.7517; neighbours 4 O at 1.51–1.57 Å
P ×4 at 0.2619 0.6186 0.3681; neighbours 4 O at 1.50–1.57 Å
O ×4 at 0.8772 0.3919 0.6886; neighbours 1 P at 1.55 Å, 2 Fe at 1.93–2.29 Å
O ×4 at 0.0418 0.2190 0.4647; neighbours 1 P at 1.53 Å, 2 Fe at 2.05–2.14 Å
O ×4 at 0.2991 0.5082 0.3381; neighbours 1 P at 1.50 Å, 1 Fe at 1.97 Å
O ×4 at 0.0982 0.3717 0.2633; neighbours 1 P at 1.55 Å, 2 Fe at 2.00–2.10 Å
O ×4 at 0.1235 0.3805 0.8285; neighbours 1 P at 1.57 Å, 2 Fe at 1.96–2.15 Å
O ×4 at 0.8399 0.8350 0.1057; neighbours 1 P at 1.53 Å, 2 Fe at 2.04–2.12 Å
O ×4 at 0.2723 0.3073 0.6858; neighbours 1 P at 1.55 Å, 2 Fe at 2.04–2.14 Å
O ×4 at 0.6702 0.6616 0.8932; neighbours 1 P at 1.55 Å, 2 Fe at 2.05–2.12 Å
O ×4 at 0.7185 0.6751 0.3111; neighbours 1 P at 1.54 Å, 2 Fe at 2.02–2.39 Å
O ×4 at 0.9583 0.7759 0.5354; neighbours 1 P at 1.51 Å, 2 Fe at 2.09–2.11 Å
O ×4 at 0.6916 0.5041 0.6205; neighbours 1 P at 1.51 Å, 1 Fe at 1.90 Å
O ×4 at 0.8990 0.6304 0.7506; neighbours 1 P at 1.57 Å, 2 Fe at 2.03–2.09 Å
Volume 220.8 Å³ per formula unit, formation energy -41.23 eV per formula unit

Rb2LiTaI6
Space group Fm-3m (No. 225), 40 atoms in the conventional cell
Cell: a = 11.440 Å
Rb ×8 at 0.7500 0.2500 0.2500; neighbours 12 I at 4.04 Å
Li ×4 at 0.0000 0.0000 0.5000; neighbours 6 I at 2.90 Å
Ta ×4 at 0.5000 0.0000 0.5000; neighbours 6 I at 2.82 Å
I ×24 at 0.7461 0.0000 0.5000; neighbours 1 Ta at 2.82 Å, 1 Li at 2.90 Å, 4 Rb at 4.04 Å
Volume 374.3 Å³ per formula unit, formation energy -10.63 eV per formula unit

RbAlFe2F2
Space group Cm (No. 8), 24 atoms in the conventional cell
Cell: a = 12.212 Å, b = 3.693 Å, c = 8.762 Å, β = 93.59 °
Rb ×2 at 0.6274 0.5000 0.5655; neighbours 7 F at 2.65–2.98 Å
Rb ×2 at 0.8709 0.5000 0.4500; neighbours 7 F at 2.64–2.92 Å
Al ×2 at 0.4839 0.5000 0.1000; neighbours 1 F at 1.76 Å
Al ×2 at 0.6987 0.0000 0.1280; neighbours 1 F at 1.74 Å
Fe ×2 at 0.6547 0.5000 0.9589; neighbours 3 Fe at 2.34–2.47 Å
Fe ×2 at 0.8049 0.0000 0.8717; neighbours 1 F at 1.93 Å, 2 Fe at 2.38 Å
Fe ×2 at 0.8413 0.5000 0.0377; neighbours 4 Fe at 2.34–2.52 Å
Fe ×2 at 0.5225 0.0000 0.9147; neighbours 1 F at 1.92 Å, 3 Fe at 2.47–2.52 Å
F ×2 at 0.7911 0.0000 0.6511; neighbours 1 Fe at 1.93 Å, 4 Rb at 2.77–2.79 Å
F ×2 at 0.4923 0.5000 0.3008; neighbours 1 Al at 1.76 Å, 3 Rb at 2.75 Å
F ×2 at 0.7029 0.0000 0.3269; neighbours 1 Al at 1.74 Å, 4 Rb at 2.92–2.98 Å
F ×2 at 0.5081 0.0000 0.6947; neighbours 1 Fe at 1.92 Å, 3 Rb at 2.64 Å
Volume 98.6 Å³ per formula unit, formation energy -8.53 eV per formula unit

Li3CoMnO5
Space group P1 (No. 1), 20 atoms in the conventional cell
Cell: a = 4.853 Å, b = 4.967 Å, c = 7.446 Å, α = 102.49 °, β = 108.99 °, γ = 99.47 °
Li ×1 at 0.2105 0.4961 0.8952; neighbours 6 O at 2.01–2.14 Å
Li ×1 at 0.7814 0.4855 0.0892; neighbours 6 O at 1.98–2.17 Å
Li ×1 at 0.4020 0.5023 0.2978; neighbours 6 O at 1.98–2.11 Å
Li ×1 at 0.0057 0.5101 0.5108; neighbours 6 O at 1.98–2.17 Å
Li ×1 at 0.5964 0.5048 0.7081; neighbours 6 O at 1.99–2.15 Å
Li ×1 at 0.4010 0.9988 0.8019; neighbours 6 O at 2.01–2.05 Å
Mn ×1 at 0.9963 0.9988 0.9919; neighbours 6 O at 1.85–1.96 Å
Mn ×1 at 0.2039 0.0012 0.4067; neighbours 6 O at 1.84–1.97 Å
Co ×1 at 0.5994 0.9994 0.1983; neighbours 6 O at 1.89–1.94 Å
Co ×1 at 0.8011 0.0014 0.6019; neighbours 6 O at 1.90–1.93 Å
O ×1 at 0.9840 0.7712 0.7550; neighbours 1 Mn at 1.85 Å, 1 Co at 1.91 Å, 4 Li at 1.99–2.13 Å
O ×1 at 0.6223 0.7714 0.9662; neighbours 1 Co at 1.90 Å, 1 Mn at 1.90 Å, 4 Li at 1.98–2.06 Å
O ×1 at 0.2083 0.7809 0.1555; neighbours 1 Co at 1.91 Å, 2 Mn at 1.96 Å, 3 Li at 2.08–2.17 Å
O ×1 at 0.8128 0.7818 0.3577; neighbours 1 Mn at 1.90 Å, 2 Co at 1.93 Å, 3 Li at 2.08–2.15 Å
O ×1 at 0.4031 0.7743 0.5397; neighbours 1 Mn at 1.84 Å, 1 Co at 1.92 Å, 4 Li at 2.00–2.15 Å
O ×1 at 0.3893 0.2250 0.0574; neighbours 1 Co at 1.89 Å, 1 Mn at 1.90 Å, 4 Li at 1.98–2.10 Å
O ×1 at 0.9903 0.2197 0.2419; neighbours 1 Co at 1.91 Å, 2 Mn at 1.96 Å, 3 Li at 2.10–2.17 Å
O ×1 at 0.5897 0.2195 0.4444; neighbours 1 Mn at 1.90 Å, 2 Co at 1.93 Å, 3 Li at 2.11–2.15 Å
O ×1 at 0.1840 0.2296 0.6318; neighbours 1 Mn at 1.85 Å, 1 Co at 1.93 Å, 4 Li at 1.98–2.07 Å
O ×1 at 0.8183 0.2281 0.8485; neighbours 1 Mn at 1.85 Å, 1 Co at 1.90 Å, 4 Li at 2.01–2.13 Å
Volume 80.1 Å³ per formula unit, formation energy -20.14 eV per formula unit

Relaxed crystal structure (±4 kJ/mol per atom)

ThS
Space group Fm-3m (No. 225), 8 atoms in the conventional cell
Cell: a = 5.672 Å
Th ×4 at 0.5000 0.0000 0.0000; neighbours 6 S at 2.84 Å
S ×4 at 0.5000 0.5000 0.0000; neighbours 6 Th at 2.84 Å
Volume 45.6 Å³ per formula unit, formation energy -393 kJ/mol
Same arrangement of atoms: NaSe, KBr, SrO, CaN